## Relaxed crystal structures (computed, machine-learned potential, ±6 kJ/mol per atom)

### ErU
Space group P-6m2 (No. 187), 2 atoms in the conventional cell
Cell: a = 3.247 Å, c = 5.665 Å
Er ×1; neighbours 6 Er at 3.25 Å, 12 U at 3.40–4.70 Å
U ×1; neighbours 6 U at 3.25 Å, 12 Er at 3.40–4.70 Å
Volume 51.7 Å³ per formula unit, formation energy 54 kJ/mol
Same arrangement of atoms: PmPa, DyPa, YbTa, PmNp

### YEr3
Space group P6_3/mmc (No. 194), 8 atoms in the conventional cell
Cell: a = 7.114 Å, c = 5.616 Å
Y ×2; neighbours 12 Er at 3.49–3.56 Å
Er ×6; neighbours 8 Er at 3.47–3.58 Å, 4 Y at 3.49–3.56 Å
Volume 123.1 Å³ per formula unit, formation energy 5 kJ/mol
Same arrangement of atoms: Na3Fe, Sm3Tm, Sm3Gd, Cu3Si

### YEr
Space group P-6m2 (No. 187), 2 atoms in the conventional cell
Cell: a = 3.585 Å, c = 5.652 Å
Y ×1; neighbours 6 Er at 3.50 Å, 6 Y at 3.59 Å
Er ×1; neighbours 6 Y at 3.50 Å, 6 Er at 3.59 Å
Volume 62.9 Å³ per formula unit, formation energy 2 kJ/mol
Same arrangement of atoms: AuCd, RuPd, AgZn, SrLu


## Relaxed crystal structures (±5 kJ/mol per atom)

Y3Er
Space group P6_3/mmc (No. 194), 8 atoms in the conventional cell
Cell: a = 7.240 Å, c = 5.662 Å
Y ×6 at 0.1673 0.3347 0.2500; neighbours 4 Er at 3.51–3.62 Å, 8 Y at 3.52–3.63 Å
Er ×2 at 0.3333 0.6667 0.7500; neighbours 12 Y at 3.51–3.62 Å
Volume 128.5 Å³ per formula unit, formation energy 6 kJ/mol
Same arrangement of atoms: MgAu3, LiHo3, TbPm3, NaSr3

YErZn2
Space group Fm-3m (No. 225), 16 atoms in the conventional cell
Cell: a = 7.073 Å
Y ×4 at 0.0000 0.0000 0.0000; neighbours 8 Zn at 3.06 Å, 6 Er at 3.54 Å
Er ×4 at 0.5000 0.5000 0.5000; neighbours 8 Zn at 3.06 Å, 6 Y at 3.54 Å
Zn ×8 at 0.7500 0.7500 0.2500; neighbours 4 Y at 3.06 Å, 4 Er at 3.06 Å
Volume 88.5 Å³ per formula unit, formation energy -140 kJ/mol
Same arrangement of atoms: Mg2CeLu, PmErTl2, PrAu2Bi, ScTiZn2

Yb3Er
Space group P6_3/mmc (No. 194), 8 atoms in the conventional cell
Cell: a = 7.335 Å, c = 5.959 Å
Yb ×6 at 0.3390 0.1695 0.7500; neighbours 8 Yb at 3.60–3.73 Å, 4 Er at 3.63–3.67 Å
Er ×2 at 0.6667 0.3333 0.2500; neighbours 12 Yb at 3.63–3.67 Å
Volume 138.8 Å³ per formula unit, formation energy 32 kJ/mol
Same arrangement of atoms: FeRh3, Yb3Sc, Mg3Hg, Na3Hg

Er6Zn23
Space group Fm-3m (No. 225), 116 atoms in the conventional cell
Cell: a = 12.548 Å
Er ×24 at 0.0000 0.2959 0.5000; neighbours 13 Zn at 3.06–3.71 Å, 4 Er at 3.62 Å
Zn ×32 at 0.8292 0.3292 0.3292; neighbours 9 Zn at 2.56–2.81 Å, 3 Er at 3.06 Å
Zn ×4 at 0.0000 0.0000 0.5000; neighbours 8 Zn at 2.65 Å, 6 Er at 3.71 Å
Zn ×24 at 0.7500 0.0000 0.7500; neighbours 8 Zn at 2.56–2.74 Å, 4 Er at 3.19 Å
Zn ×32 at 0.8781 0.8781 0.3781; neighbours 7 Zn at 2.65–2.74 Å, 3 Er at 3.07 Å
Volume 493.9 Å³ per formula unit, formation energy -879 kJ/mol
Same arrangement of atoms: Gd6Zn23, Dy6Zn23, Tm6Zn23, Y6Zn23

ErZn12
Space group I4/mmm (No. 139), 26 atoms in the conventional cell
Cell: a = 8.805 Å, c = 5.169 Å
Er ×2 at 0.0000 0.0000 0.0000; neighbours 20 Zn at 3.11–3.37 Å
Zn ×8 at 0.2843 0.5000 0.0000; neighbours 10 Zn at 2.57–2.85 Å, 2 Er at 3.21 Å
Zn ×8 at 0.2500 0.7500 0.2500; neighbours 10 Zn at 2.57–2.71 Å, 2 Er at 3.37 Å
Zn ×8 at 0.1467 0.5000 0.5000; neighbours 9 Zn at 2.58–2.85 Å, 1 Er at 3.11 Å
Volume 200.4 Å³ per formula unit, formation energy -224 kJ/mol
Same arrangement of atoms: DyZn12, TbZn12, Be12Co, Be12Cr

ErZn
Space group Pm-3m (No. 221), 2 atoms in the conventional cell
Cell: a = 3.505 Å
Er ×1 at 0.5000 0.5000 0.5000; neighbours 8 Zn at 3.04 Å, 6 Er at 3.50 Å
Zn ×1 at 0.0000 0.0000 0.0000; neighbours 8 Er at 3.04 Å
Volume 43.0 Å³ per formula unit, formation energy -72 kJ/mol
Same arrangement of atoms: ThTe, YbAu, RbAu, PrAu